Lowest-energy products of mixtures of solids, 0 K (calculated)

Pr2O3 + Os: no products of lower energy found

SrSe + Ho: no products of lower energy found

3 TcF4 + 4 Sc -> 3 Tc + 4 ScF3
Formation energies (eV): TcF4 -10.1702; Sc 0.0000; Tc 0.0000; ScF3 -17.1288.
ΔE = 3×(0.0000) + 4×(-17.1288) − 3×(-10.1702) − 4×(0.0000) ≈ -38.00 ± 0.4 eV


Oxides of Pr (±3 kJ/mol per atom of the compound)

compound  O per Pr  formation energy per Pr (kJ/mol)  formation energy per O (kJ/mol)
PrO       1.00      −596                              −596
Pr2O3     1.50      −899                              −599
Pr5O9     1.80      −940                              −522
PrO2      2.00      −954                              −477

4 PrO + O2 -> 2 Pr2O3: −1213 ± 19 kJ/mol, or −606 per O
10 Pr2O3 + 3 O2 → 4 Pr5O9: −820 ± 80 kJ/mol, or −137 per O


Bond lengths by coordination number

bond,neighbours,"average length, median (Å)","average length, middle 80% (Å)",crystals,example
Pr(III)–O,6,2.39,2.36–2.41,12,RbPrO2
Pr(III)–O,7,2.44,2.43–2.45,4,Pr4Ga2O9
Pr(III)–O,8,2.45,2.44–2.50,10,KPrP4O12
Pr(III)–O,12,2.77,2.64–2.90,4,NaPrHfZrO6


Polymorphs of Pr7O12 (±12 kJ/mol)

A) R-3, 287.9 Å³ per formula unit, energy above the lowest 0.1 kJ/mol
   Pr: 6 to 7 O at 2.19–2.61 Å
   O: 4 Pr at 2.19–2.61 Å

B) P1, 288.1 Å³ per formula unit, energy above the lowest 0.0 kJ/mol
   Pr: 6 to 7 O at 2.18–2.67 Å
   O: 4 Pr at 2.18–2.67 Å